# Relaxed crystal structure (calculated, ±0.05 eV/atom)

### Y6W4Al43
Space group P6_3/mcm (No. 193), 106 atoms in the conventional cell
Cell: a = 10.955 Å, c = 17.659 Å
Y ×12; neighbours 15 Al at 3.05–3.39 Å, 1 Y at 3.47 Å, 1 W at 3.48 Å
Al ×24; neighbours 7 Al at 2.70–3.00 Å, 1 W at 2.72 Å, 2 Y at 3.05–3.29 Å
Al ×12; neighbours 2 W at 2.67 Å, 7 Al at 2.72–2.94 Å, 1 Y at 3.38 Å
Al ×12; neighbours 9 Al at 2.72–2.99 Å, 1 W at 2.84 Å, 2 Y at 3.23–3.26 Å
Al ×12; neighbours 1 W at 2.68 Å, 7 Al at 2.73–2.83 Å, 2 Y at 3.06 Å
Al ×12; neighbours 6 Al at 2.72–2.84 Å, 4 Y at 3.08–3.39 Å
Al ×8; neighbours 9 Al at 2.70–2.83 Å, 3 Y at 3.22 Å
Al ×6; neighbours 2 W at 2.56 Å, 10 Al at 2.80–2.94 Å
W ×6; neighbours 10 Al at 2.56–2.72 Å, 2 Y at 3.48 Å
W ×2; neighbours 12 Al at 2.67–2.84 Å
Volume 917.7 Å³ per formula unit, formation energy -0.292 eV/atom
Same arrangement of atoms: Tb6Mo4Al43, Er6W4Al43, Nd6Mo4Al43